Relaxed crystal structures (calculated, from a machine-learned potential, ±0.7 kcal/mol per atom)

Ag2Cr3TaS8
Space group Pc (No. 7), 56 atoms in the conventional cell
Cell: a = 12.253 Å, b = 7.174 Å, c = 11.712 Å, β = 91.06 °
Ta ×2 at 0.8256 0.5123 0.9138; neighbours 5 S at 2.27–2.55 Å
Ta ×2 at 0.1747 0.0689 0.8613; neighbours 5 S at 2.27–2.45 Å
Cr ×2 at 0.2999 0.4063 0.1204; neighbours 6 S at 2.31–2.61 Å
Cr ×2 at 0.6604 0.8470 0.1291; neighbours 6 S at 2.31–2.64 Å
Cr ×2 at 0.0342 0.1881 0.1557; neighbours 6 S at 2.34–2.55 Å
Cr ×2 at 0.5567 0.8744 0.8319; neighbours 5 S at 2.30–2.49 Å
Cr ×2 at 0.0375 0.6932 0.1491; neighbours 6 S at 2.35–2.53 Å
Cr ×2 at 0.5258 0.3990 0.8606; neighbours 6 S at 2.38–2.90 Å
Ag ×2 at 0.4085 0.8698 0.0292; neighbours 4 S at 2.41–2.71 Å
Ag ×2 at 0.8239 0.9692 0.9127; neighbours 5 S at 2.46–3.07 Å
Ag ×2 at 0.6555 0.3733 0.1093; neighbours 6 S at 2.54–2.96 Å
Ag ×2 at 0.1849 0.5305 0.8672; neighbours 5 S at 2.46–2.84 Å
S ×2 at 0.1127 0.4309 0.0516; neighbours 3 Cr at 2.34–2.42 Å, 1 Ag at 2.46 Å
S ×2 at 0.6351 0.6301 0.9606; neighbours 3 Cr at 2.42–2.53 Å, 1 Ag at 2.54 Å, 1 Ta at 2.55 Å
S ×2 at 0.8542 0.7330 0.0626; neighbours 1 Ta at 2.38 Å, 1 Ag at 2.46 Å, 2 Cr at 2.46–2.64 Å
S ×2 at 0.3164 0.1611 0.9840; neighbours 1 Ta at 2.33 Å, 1 Cr at 2.39 Å, 1 Ag at 2.43 Å
S ×2 at 0.0809 0.9502 0.0283; neighbours 2 Cr at 2.34–2.39 Å, 1 Ta at 2.44 Å
S ×2 at 0.5916 0.0674 0.9856; neighbours 3 Cr at 2.31–2.90 Å, 3 Ag at 2.71–3.07 Å
S ×2 at 0.8720 0.2629 0.0235; neighbours 1 Ta at 2.27 Å, 2 Ag at 2.54–2.96 Å, 1 Cr at 2.55 Å
S ×2 at 0.3775 0.5543 0.9665; neighbours 2 Cr at 2.31–2.48 Å, 2 Ag at 2.41–2.62 Å
S ×2 at 0.4724 0.3747 0.2224; neighbours 3 Cr at 2.38–2.42 Å, 1 Ag at 2.63 Å
S ×2 at 0.9674 0.5579 0.7810; neighbours 1 Ta at 2.38 Å, 2 Cr at 2.49–2.53 Å, 1 Ag at 2.84 Å
S ×2 at 0.4911 0.8613 0.2317; neighbours 3 Cr at 2.36–2.43 Å, 1 Ag at 2.56 Å
S ×2 at 0.9893 0.0729 0.7787; neighbours 2 Cr at 2.35–2.43 Å, 1 Ta at 2.45 Å, 1 Ag at 2.69 Å
S ×2 at 0.2231 0.7054 0.2165; neighbours 2 Cr at 2.40–2.61 Å, 1 Ta at 2.43 Å, 1 Ag at 2.49 Å
S ×2 at 0.7010 0.3729 0.7784; neighbours 2 Cr at 2.38–2.40 Å, 1 Ta at 2.40 Å, 1 Ag at 2.74 Å
S ×2 at 0.2149 0.1814 0.2512; neighbours 1 Ta at 2.27 Å, 2 Cr at 2.46 Å, 1 Ag at 2.50 Å
S ×2 at 0.7188 0.9015 0.7371; neighbours 2 Cr at 2.30 Å, 2 Ag at 2.46–2.59 Å
Volume 257.3 Å³ per formula unit, formation energy -188 kcal/mol

---

Ag2Cr3TaS8
Space group R-3m (No. 166), 42 atoms in the conventional cell
Cell: a = 7.266 Å, c = 17.412 Å
Ta ×3 at 0.0000 0.0000 0.5000; neighbours 6 S at 2.45 Å
Cr ×9 at 0.1667 0.8333 0.3333; neighbours 6 S at 2.40–2.43 Å
Ag ×6 at 0.0000 0.0000 0.1279; neighbours 4 S at 2.41–2.45 Å
S ×18 at 0.8485 0.1515 0.4116; neighbours 2 Cr at 2.43 Å, 1 Ag at 2.45 Å, 1 Ta at 2.45 Å
S ×6 at 0.0000 0.0000 0.7334; neighbours 3 Cr at 2.40 Å, 1 Ag at 2.41 Å
Volume 265.4 Å³ per formula unit, formation energy -255 kcal/mol

---

Ag2Cr3TaS8
Space group P1 (No. 1), 28 atoms in the conventional cell
Cell: a = 6.414 Å, b = 7.579 Å, c = 12.202 Å, α = 81.07 °, β = 84.74 °, γ = 89.62 °
Ta ×1 at 0.8500 0.2850 0.3076; neighbours 4 S at 2.24–2.34 Å
Ta ×1 at 0.2062 0.8996 0.9955; neighbours 6 S at 2.31–2.64 Å
Cr ×1 at 0.1620 0.7138 0.6946; neighbours 4 S at 2.21–2.32 Å
Cr ×1 at 0.7511 0.1179 0.9961; neighbours 6 S at 2.39–2.51 Å
Cr ×1 at 0.3252 0.5545 0.2970; neighbours 4 S at 2.19–2.36 Å
Cr ×1 at 0.6420 0.4598 0.7062; neighbours 4 S at 2.20–2.31 Å
Cr ×1 at 0.3724 0.0627 0.2961; neighbours 4 S at 2.27–2.39 Å
Cr ×1 at 0.6451 0.9477 0.7000; neighbours 4 S at 2.24–2.32 Å
Ag ×1 at 0.1314 0.1994 0.6726; neighbours 4 S at 2.46–2.57 Å
Ag ×1 at 0.8861 0.7338 0.3209; neighbours 4 S at 2.42–2.62 Å
Ag ×1 at 0.2633 0.3780 0.0021; neighbours 6 S at 2.64–2.76 Å
Ag ×1 at 0.7502 0.6361 0.9969; neighbours 6 S at 2.63–2.74 Å
S ×1 at 0.1376 0.6756 0.8803; neighbours 1 Cr at 2.23 Å, 1 Ta at 2.43 Å, 2 Ag at 2.66–2.74 Å
S ×1 at 0.8746 0.3246 0.1189; neighbours 1 Ta at 2.27 Å, 1 Cr at 2.51 Å, 2 Ag at 2.74 Å
S ×1 at 0.0846 0.1501 0.8866; neighbours 1 Ta at 2.32 Å, 1 Cr at 2.41 Å, 2 Ag at 2.57–2.71 Å
S ×1 at 0.8998 0.8716 0.1124; neighbours 1 Ta at 2.31 Å, 1 Cr at 2.41 Å, 2 Ag at 2.59–2.67 Å
S ×1 at 0.2324 0.7923 0.3710; neighbours 2 Cr at 2.19–2.27 Å, 1 Ag at 2.42 Å
S ×1 at 0.7639 0.2239 0.6299; neighbours 2 Cr at 2.24 Å, 1 Ag at 2.46 Å
S ×1 at 0.1727 0.2789 0.3832; neighbours 1 Ta at 2.34 Å, 2 Cr at 2.36–2.39 Å
S ×1 at 0.8300 0.7164 0.6340; neighbours 3 Cr at 2.31 Å
S ×1 at 0.3482 0.9519 0.6165; neighbours 2 Cr at 2.21–2.24 Å, 1 Ag at 2.47 Å
S ×1 at 0.6985 0.0199 0.3751; neighbours 1 Ta at 2.24 Å, 1 Cr at 2.38 Å, 1 Ag at 2.62 Å
S ×1 at 0.3334 0.4883 0.6339; neighbours 2 Cr at 2.21–2.24 Å, 1 Ag at 2.51 Å
S ×1 at 0.6343 0.4935 0.3776; neighbours 1 Ta at 2.30 Å, 1 Cr at 2.31 Å, 1 Ag at 2.42 Å
S ×1 at 0.4182 0.0750 0.1055; neighbours 2 Cr at 2.30–2.41 Å, 1 Ta at 2.52 Å, 1 Ag at 2.68 Å
S ×1 at 0.5838 0.9317 0.8882; neighbours 2 Cr at 2.28–2.39 Å, 1 Ta at 2.64 Å, 1 Ag at 2.69 Å
S ×1 at 0.3691 0.6320 0.1131; neighbours 1 Cr at 2.22 Å, 1 Ta at 2.57 Å, 2 Ag at 2.65–2.71 Å
S ×1 at 0.6339 0.3860 0.8879; neighbours 2 Cr at 2.20–2.40 Å, 2 Ag at 2.63 Å
Volume 291.7 Å³ per formula unit, formation energy -163 kcal/mol

---

Ag2Cr3TaS8
Space group P-1 (No. 2), 28 atoms in the conventional cell
Cell: a = 3.481 Å, b = 11.868 Å, c = 11.987 Å, α = 88.83 °, β = 89.56 °, γ = 88.69 °
Ta ×2 at 0.6833 0.1623 0.7109; neighbours 6 S at 2.31–2.59 Å
Cr ×2 at 0.7458 0.1050 0.0815; neighbours 6 S at 2.35–2.55 Å
Cr ×2 at 0.2545 0.4037 0.5777; neighbours 6 S at 2.38–2.55 Å
Cr ×2 at 0.2323 0.3345 0.2092; neighbours 6 S at 2.34–2.62 Å
Ag ×2 at 0.2464 0.1401 0.4086; neighbours 7 S at 2.59–2.93 Å
Ag ×2 at 0.7666 0.3914 0.9325; neighbours 7 S at 2.56–3.02 Å
S ×2 at 0.2503 0.0532 0.6186; neighbours 2 Ta at 2.31–2.59 Å, 3 Ag at 2.70–2.93 Å
S ×2 at 0.7220 0.4479 0.1374; neighbours 2 Cr at 2.34–2.36 Å, 3 Ag at 2.56–2.75 Å
S ×2 at 0.7490 0.0404 0.8800; neighbours 3 Cr at 2.47–2.55 Å, 1 Ta at 2.48 Å
S ×2 at 0.2521 0.4626 0.3847; neighbours 4 Cr at 2.39–2.62 Å
S ×2 at 0.7384 0.1981 0.2555; neighbours 3 Cr at 2.38–2.44 Å, 2 Ag at 2.59–2.63 Å
S ×2 at 0.2202 0.2980 0.7650; neighbours 2 Ta at 2.35–2.59 Å, 1 Cr at 2.55 Å, 2 Ag at 2.78–3.02 Å
S ×2 at 0.2371 0.2317 0.0401; neighbours 3 Cr at 2.35–2.39 Å, 2 Ag at 2.78–2.95 Å
S ×2 at 0.7667 0.2741 0.5355; neighbours 2 Cr at 2.38 Å, 1 Ta at 2.48 Å, 2 Ag at 2.75–2.90 Å
Volume 247.5 Å³ per formula unit, formation energy -223 kcal/mol

---

Ag2Cr3TaS8
Space group Pc (No. 7), 28 atoms in the conventional cell
Cell: a = 3.488 Å, b = 11.970 Å, c = 12.415 Å, β = 106.18 °
Ta ×2 at 0.3964 0.5851 0.7041; neighbours 6 S at 2.29–2.64 Å
Cr ×2 at 0.1756 0.8416 0.9189; neighbours 6 S at 2.33–2.47 Å
Cr ×2 at 0.8429 0.6448 0.0756; neighbours 6 S at 2.39–2.47 Å
Cr ×2 at 0.5526 0.9232 0.3002; neighbours 6 S at 2.36–2.81 Å
Ag ×2 at 0.3341 0.9022 0.5854; neighbours 7 S at 2.56–3.02 Å
Ag ×2 at 0.6476 0.6566 0.4083; neighbours 7 S at 2.59–3.12 Å
S ×2 at 0.1372 0.8182 0.3877; neighbours 2 Cr at 2.38 Å, 3 Ag at 2.56–2.64 Å
S ×2 at 0.8707 0.7015 0.6285; neighbours 2 Ta at 2.29–2.53 Å, 3 Ag at 2.68–3.02 Å
S ×2 at 0.3811 0.7772 0.1159; neighbours 4 Cr at 2.40–2.81 Å
S ×2 at 0.6375 0.7015 0.8782; neighbours 3 Cr at 2.45–2.47 Å, 1 Ta at 2.51 Å
S ×2 at 0.9986 0.9472 0.7449; neighbours 3 Cr at 2.42 Å, 2 Ag at 2.62–2.65 Å
S ×2 at 0.0079 0.5537 0.2611; neighbours 2 Ta at 2.37–2.64 Å, 1 Cr at 2.47 Å, 2 Ag at 2.75–2.78 Å
S ×2 at 0.7175 0.9638 0.9626; neighbours 3 Cr at 2.33–2.36 Å, 2 Ag at 2.77–2.80 Å
S ×2 at 0.2998 0.5149 0.0285; neighbours 2 Cr at 2.39–2.41 Å, 1 Ta at 2.43 Å, 2 Ag at 2.99–3.12 Å
Volume 248.9 Å³ per formula unit, formation energy -223 kcal/mol

---

Ag2Cr3TaS8
Space group Pmn2_1 (No. 31), 28 atoms in the conventional cell
Cell: a = 3.456 Å, b = 11.128 Å, c = 12.976 Å
Ta ×2 at 0.0000 0.3390 0.6003; neighbours 6 S at 2.42–2.46 Å
Cr ×2 at 0.5000 0.1773 0.8942; neighbours 6 S at 2.36–2.52 Å
Cr ×2 at 0.0000 0.2907 0.1111; neighbours 6 S at 2.36–2.44 Å
Cr ×2 at 0.5000 0.1711 0.4022; neighbours 6 S at 2.36–2.43 Å
Ag ×2 at 0.5000 0.9947 0.6871; neighbours 8 S at 2.75–3.15 Å
Ag ×2 at 0.5000 0.5097 0.3121; neighbours 5 S at 2.42–3.19 Å
S ×2 at 0.0000 0.2315 0.2891; neighbours 3 Cr at 2.36–2.40 Å, 1 Ag at 2.84 Å
S ×2 at 0.5000 0.2751 0.7191; neighbours 2 Ta at 2.42 Å, 1 Cr at 2.52 Å, 3 Ag at 3.15–3.19 Å
S ×2 at 0.5000 0.1502 0.0742; neighbours 3 Cr at 2.36–2.38 Å, 2 Ag at 2.78 Å
S ×2 at 0.0000 0.3179 0.9310; neighbours 3 Cr at 2.36–2.38 Å, 1 Ag at 2.46 Å
S ×2 at 0.0000 0.1356 0.5282; neighbours 2 Cr at 2.41 Å, 1 Ta at 2.45 Å, 2 Ag at 3.11 Å
S ×2 at 0.5000 0.3734 0.4690; neighbours 1 Cr at 2.41 Å, 2 Ta at 2.46 Å, 1 Ag at 2.54 Å
S ×2 at 0.0000 0.0381 0.8479; neighbours 3 Cr at 2.40–2.43 Å, 2 Ag at 2.75 Å
S ×2 at 0.5000 0.4437 0.1342; neighbours 1 Ag at 2.42 Å, 2 Cr at 2.44 Å, 1 Ta at 2.46 Å
Volume 249.5 Å³ per formula unit, formation energy -234 kcal/mol